MnV2H8P2O14 polymorphs (computed, from a machine-learned potential, ±7 meV/atom)

a) P-1, 311.1 Å³ per formula unit, relative energy 501 meV/atom
   Mn: 2 O at 2.14 Å
   V: 5 O at 1.63–2.01 Å
   P: 3 O at 1.56–1.62 Å
   H: 1 O at 0.97 Å
   O: 0 to 1 P at 1.56–1.62 Å, 0 to 2 V at 1.63–2.01 Å, 0 to 1 H at 0.97 Å, 0 to 1 O at 1.44 Å, 0 to 1 Mn at 2.14 Å
b) I4/m, 263.6 Å³ per formula unit, relative energy 0 meV/atom
   Mn: 6 O at 2.16 Å
   V: 5 O at 1.60–1.97 Å
   P: 4 O at 1.54 Å
   H: 1 O at 0.97 Å
   O: 0 to 1 P at 1.54 Å, 0 to 1 V at 1.60–1.97 Å, 0 to 1 Mn at 2.16 Å, 0 to 2 H at 0.97 Å

---

Relaxed crystal structure (±1.2 kcal/mol per atom)

### V3H8N2O8
Space group P4bm (No. 100), 42 atoms in the conventional cell
Cell: a = 8.902 Å, c = 5.468 Å
V ×2 at 0.0000 0.0000 0.9994; neighbours 5 O at 1.60–1.97 Å
V ×4 at 0.6325 0.1325 0.9974; neighbours 4 O at 1.64–1.79 Å
H ×4 at 0.3936 0.1064 0.4339; neighbours 1 N at 1.02 Å
H ×8 at 0.2625 0.1055 0.6519; neighbours 1 N at 1.02 Å
H ×4 at 0.2585 0.2415 0.4421; neighbours 1 N at 1.03 Å
N ×4 at 0.3278 0.1722 0.5427; neighbours 4 H at 1.02 Å
O ×2 at 0.0000 0.0000 0.2916; neighbours 1 V at 1.60 Å
O ×2 at 0.5000 0.0000 0.8779; neighbours 2 V at 1.79 Å
O ×8 at 0.8060 0.0817 0.8894; neighbours 2 V at 1.71–1.97 Å
O ×4 at 0.6278 0.1278 0.2973; neighbours 1 V at 1.64 Å
Volume 216.7 Å³ per formula unit, formation energy -710 kcal/mol